## Crystal structures (calculated, from a machine-learned potential, ±4 kJ/mol per atom)

### Pb3Si2O7
Space group R-3c (No. 167), 216 atoms in the conventional cell
Cell: a = 10.145 Å, c = 38.308 Å
Si ×36 at 0.3983 0.9957 0.5485; neighbours 4 O at 1.61–1.66 Å
Pb ×6 at 0.3333 0.6667 0.4167; neighbours 6 O at 2.48 Å
Pb ×12 at 0.3333 0.6667 0.5075; neighbours 6 O at 2.55–2.60 Å
Pb ×36 at 0.5755 0.9420 0.6289; neighbours 5 O at 2.17–3.01 Å
O ×36 at 0.5327 0.9603 0.5588; neighbours 1 Si at 1.62 Å, 2 Pb at 2.17–2.74 Å
O ×36 at 0.5329 0.8233 0.4597; neighbours 1 Si at 1.64 Å, 3 Pb at 2.35–2.60 Å
O ×36 at 0.4010 0.2958 0.4838; neighbours 1 Si at 1.61 Å, 3 Pb at 2.34–3.01 Å
O ×18 at 0.2881 0.9547 0.5833; neighbours 2 Si at 1.66 Å
Volume 189.7 Å³ per formula unit, formation energy -2519 kJ/mol

### PbSiO3
Space group Pm-3m (No. 221), 5 atoms in the conventional cell
Cell: a = 3.684 Å
Si ×1 at 0.0000 0.0000 0.0000; neighbours 6 O at 1.84 Å
Pb ×1 at 0.5000 0.5000 0.5000; neighbours 12 O at 2.60 Å
O ×3 at 0.0000 0.0000 0.5000; neighbours 2 Si at 1.84 Å, 4 Pb at 2.60 Å
Volume 50.0 Å³ per formula unit, formation energy -972 kJ/mol

### PbUSiO6
Space group P2_1/c (No. 14), 36 atoms in the conventional cell
Cell: a = 6.470 Å, b = 6.849 Å, c = 13.178 Å, β = 103.62 °
U ×4 at 0.4712 0.7745 0.6774; neighbours 7 O at 1.82–2.54 Å
Si ×4 at 0.4105 0.2839 0.5732; neighbours 4 O at 1.61–1.65 Å
Pb ×4 at 0.0703 0.9478 0.8782; neighbours 7 O at 2.26–2.97 Å
O ×4 at 0.1902 0.7206 0.6690; neighbours 1 U at 1.83 Å, 1 Pb at 2.49 Å
O ×4 at 0.2446 0.3103 0.8066; neighbours 1 U at 1.82 Å, 2 Pb at 2.94–2.97 Å
O ×4 at 0.1711 0.3579 0.5199; neighbours 1 Si at 1.62 Å, 2 Pb at 2.26–2.37 Å
O ×4 at 0.4358 0.7398 0.5062; neighbours 1 Si at 1.61 Å, 1 U at 2.23 Å, 1 Pb at 2.86 Å
O ×4 at 0.5229 0.4438 0.6634; neighbours 1 Si at 1.65 Å, 2 U at 2.30–2.39 Å, 1 Pb at 2.81 Å
O ×4 at 0.4118 0.0973 0.6495; neighbours 1 Si at 1.62 Å, 2 U at 2.26–2.54 Å
Volume 141.9 Å³ per formula unit, formation energy -2428 kJ/mol

## Polymorphs of PbSnO3 (±7 meV/atom)

A) R3m, 67.7 Å³ per formula unit, relative energy 40 meV/atom
   Sn: 6 O at 2.01–2.09 Å
   Pb: 9 O at 2.42–2.92 Å
   O: 2 Sn at 2.01–2.09 Å, 3 Pb at 2.42–2.92 Å

B) Pbam, 66.4 Å³ per formula unit, relative energy 34 meV/atom
   Sn: 6 O at 2.03–2.10 Å
   Pb: 8 O at 2.42–3.07 Å
   Pb: 8 O at 2.52–2.89 Å
   O: 2 Sn at 2.03 Å, 2 Pb at 2.75 Å
   O: 2 Sn at 2.07 Å, 4 Pb at 2.52–3.07 Å
   O: 2 Sn at 2.03–2.10 Å, 3 Pb at 2.42–2.89 Å
   O: 2 Sn at 2.06 Å, 2 Pb at 2.48–2.61 Å
   O: 2 Sn at 2.04 Å, 2 Pb at 2.58–2.63 Å

C) R-3, 82.7 Å³ per formula unit, relative energy 0 meV/atom
   Sn: 6 O at 2.05 Å
   Pb: 3 O at 2.25 Å
   O: 2 Sn at 2.05 Å, 1 Pb at 2.25 Å

## Polymorphs of PbSnS2 (±3 kJ/mol)

1) R-3m, 99.1 Å³ per formula unit, relative energy 18.2 kJ/mol; a = 4.120 Å, c = 20.217 Å
   Sn (0.333, 0.667, 0.167): 6 S at 2.88 Å
   Pb (0.667, 0.333, 0.333): 6 S at 2.95 Å
   S (0.667, 0.333, 0.087): 3 Sn at 2.88 Å, 3 Pb at 2.95 Å
2) Pmc2_1, 98.3 Å³ per formula unit, relative energy 0.0 kJ/mol; a = 4.023 Å, b = 4.318 Å, c = 11.316 Å
   Sn (0.500, 0.873, 0.375): 5 S at 2.56–3.31 Å
   Pb (0.000, 0.636, 0.615): 6 S at 2.77–3.32 Å
   S (0.000, 0.733, 0.858): 4 Sn at 2.64–3.31 Å, 2 Pb at 2.78–3.32 Å
   S (0.500, 0.794, 0.152): 1 Sn at 2.56 Å, 4 Pb at 2.77–3.21 Å
3) R3m, 109.9 Å³ per formula unit, relative energy 72.6 kJ/mol; a = 3.842 Å, c = 51.608 Å
   Sn (0.333, 0.667, 0.179): 3 S at 2.60 Å
   Sn (0.333, 0.667, 0.345): 3 S at 2.60 Å
   Pb (0.000, 0.000, 0.236): 3 S at 2.65 Å
   Pb (0.333, 0.667, 0.072): 3 S at 2.65 Å
   S (0.667, 0.333, 0.153): 3 Sn at 2.60 Å
   S (0.000, 0.000, 0.318): 3 Sn at 2.60 Å
   S (0.667, 0.333, 0.264): 3 Pb at 2.65 Å
   S (0.000, 0.000, 0.100): 3 Pb at 2.65 Å

## Polymorphs of Sn3Pb (±0.6 kcal/mol)

1) P6_3/mmc, 108.2 Å³ per formula unit, energy above the lowest 2.2 kcal/mol; a = 6.708 Å, c = 5.552 Å
   Sn (0.327, 0.164, 0.750): 8 Sn at 3.29–3.42 Å, 4 Pb at 3.35–3.41 Å
   Pb (0.667, 0.333, 0.250): 12 Sn at 3.35–3.41 Å
2) Pmmm, 110.3 Å³ per formula unit, energy above the lowest 0.0 kcal/mol; a = 3.044 Å, b = 3.233 Å, c = 11.210 Å
   Sn (0.500, 0.000, 0.257): 6 Sn at 3.04–3.23 Å, 2 Pb at 3.30 Å
   Sn (0.500, 0.500, 0.500): 8 Sn at 3.04–3.23 Å
   Pb (0.500, 0.500, 0.000): 4 Pb at 3.04–3.23 Å, 4 Sn at 3.30 Å

## Crystal structures (±0.05 eV/atom)

### Pb5Sn2N6
Space group C2/c (No. 15), 52 atoms in the conventional cell
Cell: a = 10.381 Å, b = 6.947 Å, c = 14.301 Å, β = 98.75 °
Sn ×8 at 0.7598 0.1326 0.0869; neighbours 4 N at 2.02–2.10 Å
Pb ×8 at 0.5771 0.2131 0.4622; neighbours 3 N at 2.33–2.39 Å
Pb ×8 at 0.1198 0.0017 0.1862; neighbours 4 N at 2.31–3.01 Å
Pb ×4 at 0.5000 0.9748 0.2500; neighbours 4 N at 2.28–3.15 Å
N ×8 at 0.8908 0.9420 0.1517; neighbours 1 Sn at 2.02 Å, 3 Pb at 2.34–2.39 Å
N ×8 at 0.6007 0.1745 0.1570; neighbours 1 Sn at 2.08 Å, 3 Pb at 2.28–2.33 Å
N ×8 at 0.3146 0.9148 0.0566; neighbours 2 Sn at 2.10 Å, 3 Pb at 2.39–3.15 Å
Volume 254.8 Å³ per formula unit, formation energy 0.598 eV/atom

### RbPrSe2O8
Space group P2_1/c (No. 14), 48 atoms in the conventional cell
Cell: a = 8.951 Å, b = 7.359 Å, c = 11.111 Å, β = 91.01 °
Rb ×4 at 0.4320 0.3572 0.1585; neighbours 10 O at 2.85–3.61 Å
Pr ×4 at 0.9451 0.1669 0.1521; neighbours 9 O at 2.43–2.68 Å
Se ×4 at 0.1836 0.1639 0.3904; neighbours 4 O at 1.61–1.66 Å
Se ×4 at 0.7265 0.3405 0.4127; neighbours 4 O at 1.60–1.66 Å
O ×4 at 0.8849 0.8354 0.4749; neighbours 1 Se at 1.63 Å, 1 Pr at 2.43 Å, 1 Rb at 3.18 Å
O ×4 at 0.8982 0.4992 0.1889; neighbours 1 Se at 1.66 Å, 2 Pr at 2.52–2.55 Å
O ×4 at 0.3628 0.1531 0.3946; neighbours 1 Se at 1.61 Å, 3 Rb at 2.92–3.09 Å
O ×4 at 0.7042 0.2596 0.0433; neighbours 1 Se at 1.64 Å, 1 Pr at 2.55 Å, 1 Rb at 2.86 Å
O ×4 at 0.8818 0.4551 0.4457; neighbours 1 Se at 1.66 Å, 2 Pr at 2.46–2.52 Å
O ×4 at 0.5944 0.4738 0.3696; neighbours 1 Se at 1.60 Å, 2 Rb at 2.85–2.87 Å
O ×4 at 0.8711 0.8400 0.1934; neighbours 1 Se at 1.66 Å, 2 Pr at 2.54–2.68 Å, 1 Rb at 3.20 Å
O ×4 at 0.7619 0.1854 0.3108; neighbours 1 Se at 1.64 Å, 1 Pr at 2.43 Å, 2 Rb at 3.00–3.61 Å
Volume 182.9 Å³ per formula unit, formation energy -1.819 eV/atom

### Na2TlPb
Space group I-4m2 (No. 119), 8 atoms in the conventional cell
Cell: a = 4.945 Å, c = 8.810 Å
Na ×2 at 0.0000 0.0000 0.0000; neighbours 4 Tl at 3.31 Å, 4 Na at 3.31 Å, 4 Pb at 3.50 Å
Na ×2 at 0.5000 0.0000 0.2500; neighbours 4 Na at 3.31 Å, 4 Pb at 3.31 Å, 4 Tl at 3.50 Å
Tl ×2 at 0.0000 0.5000 0.2500; neighbours 8 Na at 3.31–3.50 Å, 4 Pb at 3.31 Å
Pb ×2 at 0.5000 0.5000 0.0000; neighbours 8 Na at 3.31–3.50 Å, 4 Tl at 3.31 Å
Volume 107.7 Å³ per formula unit, formation energy -0.166 eV/atom

### MgMo3WTe2Se4S2
Space group P1 (No. 1), 13 atoms in the conventional cell
Cell: a = 3.310 Å, b = 3.310 Å, c = 38.148 Å, α = 89.05 °, β = 88.25 °, γ = 60.00 °
Mg ×1 at 0.7687 0.7848 0.8028; neighbours 1 S at 2.65 Å, 1 Se at 2.82 Å
Te ×1 at 0.9357 0.8028 0.3034; neighbours 3 W at 2.68 Å, 6 Te at 3.31 Å
Te ×1 at 0.9019 0.8008 0.4025; neighbours 3 W at 2.69 Å, 6 Te at 3.31 Å
Mo ×1 at 0.3847 0.4537 0.9204; neighbours 6 Se at 2.53 Å
Mo ×1 at 0.8616 0.7969 0.5314; neighbours 6 Se at 2.53 Å
Mo ×1 at 0.1458 0.1189 0.6939; neighbours 6 S at 2.43 Å
W ×1 at 0.2522 0.1351 0.3529; neighbours 6 Te at 2.68 Å, 6 W at 3.31 Å
Se ×1 at 0.7032 0.7862 0.9637; neighbours 3 Mo at 2.53 Å
Se ×1 at 0.1802 0.1292 0.5748; neighbours 3 Mo at 2.53 Å
Se ×1 at 0.7329 0.7879 0.8768; neighbours 3 Mo at 2.53 Å, 1 Mg at 2.82 Å
Se ×1 at 0.2097 0.1311 0.4880; neighbours 3 Mo at 2.53 Å
S ×1 at 0.8259 0.7864 0.6544; neighbours 3 Mo at 2.43 Å
S ×1 at 0.7989 0.7847 0.7334; neighbours 3 Mo at 2.43 Å, 1 Mg at 2.65 Å
Volume 361.8 Å³ per formula unit, formation energy -0.540 eV/atom

## Crystal structures (±0.03 eV per atom)

PbSnO3
Space group Ima2 (No. 46), 40 atoms in the conventional cell
Cell: a = 7.452 Å, b = 11.011 Å, c = 7.548 Å
Sn ×4 at 0.2500 0.2371 0.0192; neighbours 6 O at 1.99–2.15 Å
Sn ×4 at 0.0000 0.5000 0.2664; neighbours 6 O at 2.04–2.08 Å
Pb ×4 at 0.7500 0.2998 0.5073; neighbours 3 O at 2.25–2.37 Å
Pb ×4 at 0.2500 0.4975 0.8813; neighbours 6 O at 2.19–3.05 Å
O ×8 at 0.0440 0.1250 0.9614; neighbours 2 Sn at 2.02–2.04 Å, 1 Pb at 2.37 Å
O ×8 at 0.0702 0.3871 0.0561; neighbours 2 Sn at 2.08–2.15 Å, 2 Pb at 2.24–3.01 Å
O ×4 at 0.2500 0.1863 0.2717; neighbours 2 Sn at 1.99–2.05 Å, 1 Pb at 2.19 Å
O ×4 at 0.2500 0.5773 0.2685; neighbours 2 Sn at 2.05 Å, 2 Pb at 2.25–3.05 Å
Volume 77.4 Å³ per formula unit, formation energy -7.74 eV per formula unit

---

PbSnO3
Space group R3m (No. 160), 15 atoms in the conventional cell
Cell: a = 5.753 Å, c = 7.082 Å
Sn ×3 at 0.3333 0.6667 0.1741; neighbours 6 O at 2.01–2.09 Å
Pb ×3 at 0.3333 0.6667 0.7193; neighbours 9 O at 2.42–2.92 Å
O ×9 at 0.6852 0.8426 0.3133; neighbours 2 Sn at 2.01–2.09 Å, 3 Pb at 2.42–2.92 Å
Volume 67.7 Å³ per formula unit, formation energy -7.95 eV per formula unit
Same arrangement of atoms: PbZrO3, NiBiO3, CuBiO3, BiVO3

---

Sr8Pb3SnO16
Space group P4/mmm (No. 123), 28 atoms in the conventional cell
Cell: a = 5.877 Å, c = 12.576 Å
Sr ×4 at 0.5000 0.0000 0.8572; neighbours 9 O at 2.36–2.95 Å
Sr ×2 at 0.0000 0.0000 0.6479; neighbours 9 O at 2.38–2.95 Å
Sr ×2 at 0.5000 0.5000 0.6449; neighbours 9 O at 2.37–2.95 Å
Sn ×1 at 0.0000 0.0000 0.0000; neighbours 6 O at 2.03–2.05 Å
Pb ×2 at 0.5000 0.0000 0.5000; neighbours 6 O at 2.08–2.13 Å
Pb ×1 at 0.5000 0.5000 0.0000; neighbours 6 O at 2.10–2.12 Å
O ×2 at 0.0000 0.0000 0.8370; neighbours 1 Sn at 2.05 Å, 5 Sr at 2.38–2.95 Å
O ×2 at 0.5000 0.5000 0.8330; neighbours 1 Pb at 2.10 Å, 5 Sr at 2.37–2.95 Å
O ×4 at 0.5000 0.0000 0.6695; neighbours 1 Pb at 2.13 Å, 5 Sr at 2.36–2.95 Å
O ×4 at 0.2444 0.7556 0.0000; neighbours 1 Sn at 2.03 Å, 1 Pb at 2.12 Å, 4 Sr at 2.75 Å
O ×4 at 0.2505 0.2505 0.5000; neighbours 2 Pb at 2.08 Å, 4 Sr at 2.76–2.79 Å
Volume 434.3 Å³ per formula unit, formation energy -66.40 eV per formula unit

---

Pb2TiSnO6
Space group Fm-3m (No. 225), 40 atoms in the conventional cell
Cell: a = 7.958 Å
Ti ×4 at 0.5000 0.5000 0.0000; neighbours 6 O at 1.95 Å
Sn ×4 at 0.5000 0.5000 0.5000; neighbours 6 O at 2.03 Å
Pb ×8 at 0.7500 0.7500 0.2500; neighbours 12 O at 2.81 Å
O ×24 at 0.2446 0.5000 0.5000; neighbours 1 Ti at 1.95 Å, 1 Sn at 2.03 Å, 4 Pb at 2.81 Å
Volume 126.0 Å³ per formula unit, formation energy -20.06 eV per formula unit
Same arrangement of atoms: Eu2FeWO6, Ba2TmTaO6, K2LaAuCl6, K2AgNdBr6